Relaxed crystal structures (calculated, ±5 kJ/mol per atom)

NiH12S2O14
Space group P2_1/c (No. 14), 58 atoms in the conventional cell
Cell: a = 6.242 Å, b = 12.289 Å, c = 9.238 Å, β = 106.17 °
Ni ×2 at 0.0000 0.0000 0.0000; neighbours 6 O at 2.03 Å
H ×4 at 0.9587 0.1923 0.1158; neighbours 1 O at 0.97 Å
H ×4 at 0.3272 0.1420 0.0139; neighbours 1 O at 0.97 Å
H ×4 at 0.6596 0.9517 0.0958; neighbours 1 O at 0.97 Å
H ×4 at 0.9765 0.6096 0.2525; neighbours 1 O at 0.97 Å
H ×4 at 0.9023 0.3856 0.2465; neighbours 1 O at 0.97 Å
H ×4 at 0.3187 0.9254 0.2227; neighbours 1 O at 0.97 Å
S ×4 at 0.2549 0.3777 0.0909; neighbours 4 O at 1.44–1.50 Å
O ×4 at 0.7890 0.5696 0.0605; neighbours 1 S at 1.50 Å
O ×4 at 0.2984 0.0652 0.9953; neighbours 2 H at 0.97 Å, 1 Ni at 2.04 Å
O ×4 at 0.9423 0.1169 0.1422; neighbours 2 H at 0.97 Å, 1 Ni at 2.05 Å
O ×4 at 0.3987 0.2894 0.0565; neighbours 1 S at 1.50 Å
O ×4 at 0.0534 0.3352 0.1180; neighbours 1 S at 1.45 Å
O ×4 at 0.1660 0.9038 0.1742; neighbours 2 H at 0.97 Å, 1 Ni at 2.03 Å
O ×4 at 0.3786 0.4480 0.2102; neighbours 1 S at 1.44 Å
Volume 340.3 Å³ per formula unit, formation energy -3163 kJ/mol

NiH12SO10
Space group P4_32_12 (No. 96), 96 atoms in the conventional cell
Cell: a = 6.743 Å, c = 18.149 Å
Ni ×4 at 0.7876 0.2124 0.2500; neighbours 6 O at 2.01–2.07 Å
H ×8 at 0.9231 0.8521 0.2918; neighbours 1 O at 0.97 Å
H ×8 at 0.7495 0.9179 0.3464; neighbours 1 O at 0.97 Å
H ×8 at 0.4294 0.1436 0.2963; neighbours 1 O at 0.97 Å
H ×8 at 0.4641 0.3739 0.3096; neighbours 1 O at 0.98 Å
H ×8 at 0.0089 0.4690 0.3157; neighbours 1 O at 0.98 Å
H ×8 at 0.0135 0.2757 0.3663; neighbours 1 O at 0.98 Å
S ×4 at 0.2930 0.7070 0.2500; neighbours 4 O at 1.47 Å
O ×8 at 0.8225 0.9519 0.3020; neighbours 2 H at 0.97 Å, 1 Ni at 2.01 Å
O ×8 at 0.5280 0.2436 0.3079; neighbours 2 H at 0.97 Å, 1 Ni at 2.05 Å
O ×8 at 0.9292 0.3602 0.3352; neighbours 2 H at 0.98 Å, 1 Ni at 2.07 Å
O ×8 at 0.3860 0.6223 0.3164; neighbours 1 S at 1.47 Å
O ×8 at 0.0768 0.6708 0.2529; neighbours 1 S at 1.48 Å
Volume 206.3 Å³ per formula unit, formation energy -2883 kJ/mol

NiH12SO9
Space group P1 (No. 1), 23 atoms in the conventional cell
Cell: a = 5.346 Å, b = 5.406 Å, c = 7.545 Å, α = 76.45 °, β = 89.42 °, γ = 83.88 °
Ni ×1 at 0.1555 0.8471 0.9943; neighbours 6 O at 1.97–2.18 Å
H ×1 at 0.3581 0.0111 0.3366; neighbours 1 O at 0.98 Å
H ×1 at 0.8246 0.5540 0.1030; neighbours 1 O at 0.97 Å
H ×1 at 0.4859 0.4221 0.4502
H ×1 at 0.8282 0.9208 0.3604; neighbours 1 O at 1.01 Å
H ×1 at 0.0116 0.3300 0.5156; neighbours 1 H at 0.74 Å
H ×1 at 0.0768 0.3712 0.1590; neighbours 1 O at 0.98 Å
H ×1 at 0.1219 0.7178 0.6718; neighbours 1 O at 0.97 Å
H ×1 at 0.9235 0.3843 0.5769; neighbours 1 H at 0.74 Å
H ×1 at 0.4085 0.7506 0.6928; neighbours 1 O at 0.98 Å
H ×1 at 0.3228 0.3534 0.8450; neighbours 1 O at 0.99 Å
H ×1 at 0.7496 0.9455 0.6780; neighbours 1 O at 0.98 Å
H ×1 at 0.3955 0.5299 0.4007
S ×1 at 0.6141 0.0586 0.0061; neighbours 3 O at 1.50–1.66 Å
O ×1 at 0.5355 0.7934 0.0701; neighbours 1 S at 1.50 Å, 1 Ni at 2.09 Å
O ×1 at 0.0666 0.8960 0.2389; neighbours 1 O at 1.46 Å, 1 Ni at 1.97 Å
O ×1 at 0.8242 0.0440 0.8742; neighbours 1 S at 1.50 Å, 1 Ni at 2.07 Å
O ×1 at 0.7195 0.8161 0.6110; neighbours 1 H at 0.98 Å, 1 O at 1.45 Å
O ×1 at 0.9961 0.5158 0.0660; neighbours 2 H at 0.97 Å, 1 Ni at 2.02 Å
O ×1 at 0.1919 0.0951 0.2927; neighbours 1 H at 0.98 Å, 1 O at 1.46 Å
O ×1 at 0.3657 0.1662 0.8696; neighbours 1 H at 0.99 Å, 1 S at 1.66 Å, 1 Ni at 2.18 Å
O ×1 at 0.6721 0.9676 0.4270; neighbours 1 H at 1.01 Å, 1 O at 1.45 Å
O ×1 at 0.2577 0.6973 0.7601; neighbours 2 H at 0.97 Å, 1 Ni at 2.15 Å
Volume 210.8 Å³ per formula unit, formation energy -1663 kJ/mol